## Relaxed crystal structures (computed, ±5 kJ/mol per atom)

LiCaPO4
Space group P31c (No. 159), 42 atoms in the conventional cell
Cell: a = 7.445 Å, c = 9.947 Å
Li ×6 at 0.0388 0.2317 0.2562; neighbours 4 O at 1.88–2.01 Å
Ca ×6 at 0.0132 0.5316 0.4761; neighbours 8 O at 2.35–2.77 Å
P ×2 at 0.0000 0.0000 0.0017; neighbours 4 O at 1.54 Å
P ×2 at 0.3333 0.6667 0.7568; neighbours 4 O at 1.53 Å
P ×2 at 0.6667 0.3333 0.6852; neighbours 4 O at 1.53 Å
O ×6 at 0.7638 0.5539 0.6285; neighbours 1 P at 1.53 Å, 1 Li at 1.94 Å, 2 Ca at 2.47–2.50 Å
O ×6 at 0.5469 0.7251 0.8127; neighbours 1 P at 1.53 Å, 1 Li at 1.88 Å, 2 Ca at 2.37–2.74 Å
O ×2 at 0.6667 0.3333 0.8395; neighbours 1 P at 1.53 Å, 3 Ca at 2.48 Å
O ×2 at 0.0000 0.0000 0.1563; neighbours 1 P at 1.54 Å, 3 Li at 1.88 Å
O ×6 at 0.2259 0.1187 0.9487; neighbours 1 P at 1.55 Å, 1 Li at 2.01 Å, 2 Ca at 2.35–2.77 Å
O ×2 at 0.6667 0.3333 0.1021; neighbours 1 P at 1.54 Å, 3 Ca at 2.42 Å
Volume 79.6 Å³ per formula unit, formation energy -2059 kJ/mol

---

LiCaPrTeO6
Space group Pc (No. 7), 20 atoms in the conventional cell
Cell: a = 5.471 Å, b = 5.657 Å, c = 9.425 Å, β = 125.01 °
Li ×2 at 0.4998 0.7617 0.0012; neighbours 6 O at 2.08–2.23 Å
Ca ×2 at 0.2621 0.1959 0.7504; neighbours 8 O at 2.35–2.71 Å
Pr ×2 at 0.7357 0.6932 0.7481; neighbours 10 O at 2.37–3.35 Å, 1 Te at 3.19 Å
Te ×2 at 0.9995 0.2450 0.9995; neighbours 6 O at 1.91–1.93 Å, 1 Pr at 3.19 Å
O ×2 at 0.1491 0.2172 0.2385; neighbours 1 Te at 1.91 Å, 1 Li at 2.09 Å, 2 Pr at 2.37–3.20 Å, 1 Ca at 2.40 Å
O ×2 at 0.7676 0.9651 0.9508; neighbours 1 Te at 1.91 Å, 1 Li at 2.12 Å, 1 Pr at 2.38 Å, 2 Ca at 2.63–2.71 Å
O ×2 at 0.3285 0.9406 0.5440; neighbours 1 Te at 1.91 Å, 1 Li at 2.08 Å, 1 Pr at 2.39 Å, 2 Ca at 2.61–2.69 Å
O ×2 at 0.6726 0.4339 0.9568; neighbours 1 Te at 1.92 Å, 1 Li at 2.23 Å, 1 Ca at 2.37 Å, 2 Pr at 2.63–2.66 Å
O ×2 at 0.2333 0.4730 0.5496; neighbours 1 Te at 1.93 Å, 1 Li at 2.20 Å, 1 Ca at 2.39 Å, 2 Pr at 2.59–2.74 Å
O ×2 at 0.8516 0.7226 0.2611; neighbours 1 Te at 1.91 Å, 1 Li at 2.08 Å, 1 Ca at 2.35 Å, 2 Pr at 2.42–3.35 Å
Volume 119.4 Å³ per formula unit, formation energy -2525 kJ/mol

---

LiCa2ReO6
Space group Fm-3m (No. 225), 40 atoms in the conventional cell
Cell: a = 7.631 Å
Li ×4 at 0.5000 0.0000 0.0000; neighbours 6 O at 1.96 Å
Ca ×8 at 0.7500 0.2500 0.7500; neighbours 12 O at 2.70 Å
Re ×4 at 0.0000 0.5000 0.5000; neighbours 6 O at 1.86 Å
O ×24 at 0.7431 0.0000 0.5000; neighbours 1 Re at 1.86 Å, 1 Li at 1.96 Å, 4 Ca at 2.70 Å
Volume 111.1 Å³ per formula unit, formation energy -2353 kJ/mol
Same arrangement of atoms: Cs2AuAsBr6, TbEu2TaO6, Cs2KPrF6, Sr2SmBiO6

---

Li2Ca2Si2O7
Space group P6_122 (No. 178), 78 atoms in the conventional cell
Cell: a = 5.071 Å, c = 41.164 Å
Li ×12 at 0.2879 0.5879 0.5261; neighbours 4 O at 1.87–2.08 Å
Ca ×6 at 0.9616 0.0000 0.5000; neighbours 8 O at 2.35–3.03 Å
Ca ×6 at 0.9275 0.9637 0.5833; neighbours 6 O at 2.30–2.62 Å
Si ×12 at 0.6266 0.2724 0.5458; neighbours 4 O at 1.61–1.69 Å
O ×6 at 0.7760 0.3880 0.5833; neighbours 2 Si at 1.69 Å, 2 Ca at 2.62 Å
O ×12 at 0.6172 0.9510 0.5410; neighbours 1 Si at 1.62 Å, 1 Li at 1.87 Å, 2 Ca at 2.33–2.35 Å
O ×12 at 0.2919 0.2346 0.5447; neighbours 1 Si at 1.61 Å, 1 Li at 1.96 Å, 2 Ca at 2.30–2.37 Å
O ×12 at 0.3480 0.4786 0.4790; neighbours 1 Si at 1.61 Å, 2 Li at 1.99–2.08 Å, 2 Ca at 2.39–3.03 Å
Volume 152.8 Å³ per formula unit, formation energy -3980 kJ/mol

---

Li2CaSiO4
Space group I-42m (No. 121), 16 atoms in the conventional cell
Cell: a = 5.018 Å, c = 6.424 Å
Li ×4 at 0.5000 0.0000 0.7500; neighbours 4 O at 1.95 Å
Ca ×2 at 0.0000 0.0000 0.0000; neighbours 8 O at 2.38–2.66 Å
Si ×2 at 0.5000 0.5000 0.0000; neighbours 4 O at 1.63 Å
O ×8 at 0.1903 0.8097 0.6434; neighbours 1 Si at 1.63 Å, 2 Li at 1.95 Å, 2 Ca at 2.38–2.66 Å
Volume 80.9 Å³ per formula unit, formation energy -2340 kJ/mol
Same arrangement of atoms: Li2CaGeO4

---

Li2CaTa2O7
Space group I4/mmm (No. 139), 24 atoms in the conventional cell
Cell: a = 3.913 Å, c = 18.097 Å
Li ×4 at 0.5000 0.0000 0.7500; neighbours 4 O at 2.05 Å
Ca ×2 at 0.5000 0.5000 0.5000; neighbours 12 O at 2.67–2.77 Å
Ta ×4 at 0.0000 0.0000 0.6130; neighbours 6 O at 1.88–2.05 Å
O ×8 at 0.5000 0.0000 0.6006; neighbours 2 Ta at 1.97 Å, 2 Ca at 2.67 Å
O ×4 at 0.5000 0.5000 0.7831; neighbours 1 Ta at 1.88 Å, 4 Li at 2.05 Å
O ×2 at 0.5000 0.5000 0.0000; neighbours 2 Ta at 2.05 Å, 4 Ca at 2.77 Å
Volume 138.5 Å³ per formula unit, formation energy -3519 kJ/mol
Same arrangement of atoms: Li2SrTa2O7, Li2LaTa2O7

---

LiCa3Zr3TaO12
Space group P2_1 (No. 4), 40 atoms in the conventional cell
Cell: a = 5.481 Å, b = 5.708 Å, c = 15.768 Å, β = 90.15 °
Li ×2 at 0.7857 0.3808 0.9997; neighbours 4 O at 2.00–2.16 Å
Ca ×2 at 0.2358 0.9446 0.7571; neighbours 8 O at 2.34–2.89 Å
Ca ×2 at 0.2329 0.9444 0.2425; neighbours 8 O at 2.33–2.88 Å
Ca ×2 at 0.7340 0.5496 0.5001; neighbours 8 O at 2.31–2.83 Å
Zr ×2 at 0.2470 0.4966 0.3732; neighbours 6 O at 2.06–2.13 Å
Zr ×2 at 0.2632 0.4790 0.8808; neighbours 6 O at 2.01–2.26 Å
Zr ×2 at 0.7502 0.9972 0.3726; neighbours 6 O at 2.07–2.11 Å
Ta ×2 at 0.7440 0.9857 0.8800; neighbours 6 O at 1.91–2.14 Å
O ×2 at 0.1442 0.4561 0.4998; neighbours 2 Zr at 2.09–2.11 Å, 2 Ca at 2.31–2.41 Å
O ×2 at 0.1364 0.5099 0.0040; neighbours 1 Ta at 1.95 Å, 2 Li at 2.06–2.16 Å, 1 Zr at 2.07 Å
O ×2 at 0.0586 0.1925 0.6556; neighbours 2 Zr at 2.06–2.08 Å, 3 Ca at 2.35–2.83 Å
O ×2 at 0.0454 0.2282 0.1506; neighbours 1 Ta at 1.93 Å, 1 Zr at 2.26 Å, 2 Ca at 2.40–2.46 Å
O ×2 at 0.0391 0.2135 0.8475; neighbours 1 Zr at 2.02 Å, 1 Ta at 2.14 Å, 2 Ca at 2.36–2.44 Å
O ×2 at 0.0567 0.1928 0.3439; neighbours 2 Zr at 2.07 Å, 3 Ca at 2.35–2.83 Å
O ×2 at 0.6460 0.0385 0.2455; neighbours 2 Zr at 2.08 Å, 2 Ca at 2.33–2.41 Å
O ×2 at 0.6519 0.0345 0.7566; neighbours 1 Ta at 2.03 Å, 1 Zr at 2.13 Å, 2 Ca at 2.34–2.42 Å
O ×2 at 0.5537 0.2974 0.4020; neighbours 2 Zr at 2.08 Å, 3 Ca at 2.33–2.89 Å
O ×2 at 0.5554 0.2968 0.5990; neighbours 2 Zr at 2.07 Å, 3 Ca at 2.34–2.88 Å
O ×2 at 0.5528 0.3206 0.1000; neighbours 1 Ta at 1.91 Å, 1 Li at 2.06 Å, 1 Zr at 2.22 Å, 1 Ca at 2.63 Å
O ×2 at 0.5789 0.3066 0.8982; neighbours 1 Li at 2.00 Å, 1 Zr at 2.01 Å, 1 Ta at 2.06 Å, 1 Ca at 2.57 Å
Volume 246.7 Å³ per formula unit, formation energy -6729 kJ/mol

---

LiCaP
Space group Pnma (No. 62), 12 atoms in the conventional cell
Cell: a = 7.036 Å, b = 4.175 Å, c = 7.686 Å
Li ×4 at 0.1474 0.2500 0.9323; neighbours 4 P at 2.53–2.68 Å, 6 Ca at 2.99–3.31 Å, 2 Li at 3.12 Å
Ca ×4 at 0.0151 0.2500 0.3033; neighbours 5 P at 2.91–3.01 Å, 6 Li at 2.99–3.31 Å, 6 Ca at 3.61–4.17 Å
P ×4 at 0.2687 0.2500 0.6030; neighbours 4 Li at 2.53–2.68 Å, 5 Ca at 2.91–3.01 Å
Volume 56.4 Å³ per formula unit, formation energy -337 kJ/mol